## Lowest-energy products of mixtures of solids, 0 K (computed, machine-learned potential)

Ag2Te + Bi: no products of lower energy found
Bi2Se3 + 3 Mg = 2 Bi + 3 MgSe   -7.60 ± 0.3 eV
SiF4 + 4 Na = Si + 4 NaF   -6.74 ± 0.18 eV
3 FeSe + 3 Yb2Se3 = Fe + 2 FeSe2 + 2 Yb3Se4   -0.39 ± 0.8 eV
Sc2S3 + Sb2S3: no products of lower energy found
2 EuN + 3 Be = 2 Eu + Be3N2   -1.31 ± 0.6 eV